## Crystal structures (calculated, ±0.05 eV/atom)

### LaAg2Zn
Space group R-3m (No. 166), 12 atoms in the conventional cell
Cell: a = 4.618 Å, c = 14.446 Å
La ×3; neighbours 8 Ag at 3.08–3.18 Å, 6 Zn at 3.59 Å, 6 La at 4.62 Å
Zn ×3; neighbours 6 Ag at 2.75 Å, 6 La at 3.59 Å
Ag ×6; neighbours 3 Zn at 2.75 Å, 3 Ag at 2.98 Å, 4 La at 3.08–3.18 Å
Volume 88.9 Å³ per formula unit, formation energy -0.211 eV/atom

---

### LiAg3
Space group I4/mmm (No. 139), 8 atoms in the conventional cell
Cell: a = 4.008 Å, c = 8.062 Å
Li ×2; neighbours 12 Ag at 2.83 Å
Ag ×4; neighbours 8 Ag at 2.83 Å, 4 Li at 2.84 Å
Ag ×2; neighbours 4 Li at 2.83 Å, 8 Ag at 2.84 Å
Volume 64.8 Å³ per formula unit, formation energy -0.098 eV/atom
Same arrangement of atoms: Zn3In, MgY3, MgSn3, Ca3V

---

### Li3Ag
Space group P6_3/mmc (No. 194), 8 atoms in the conventional cell
Cell: a = 5.769 Å, c = 4.665 Å
Li ×6; neighbours 8 Li at 2.79–2.98 Å, 4 Ag at 2.84–2.88 Å
Ag ×2; neighbours 12 Li at 2.84–2.88 Å
Volume 67.2 Å³ per formula unit, formation energy -0.084 eV/atom
Same arrangement of atoms: Nd3Dy, Ca3Tb, MgSn3, Tb3Nd

---

### Li3Ag
Space group Fm-3m (No. 225), 16 atoms in the conventional cell
Cell: a = 6.432 Å
Li ×8; neighbours 4 Ag at 2.79 Å, 4 Li at 2.79 Å
Li ×4; neighbours 8 Li at 2.79 Å, 6 Ag at 3.22 Å
Ag ×4; neighbours 14 Li at 2.79–3.22 Å
Volume 66.5 Å³ per formula unit, formation energy -0.088 eV/atom
Same arrangement of atoms: KIn3, Mg3Er, Li3Tl, Mg3Dy

---

### LiAg3
Space group P6_3/mmc (No. 194), 8 atoms in the conventional cell
Cell: a = 5.663 Å, c = 4.664 Å
Li ×2; neighbours 12 Ag at 2.83 Å
Ag ×6; neighbours 8 Ag at 2.81–2.85 Å, 4 Li at 2.83 Å
Volume 64.8 Å³ per formula unit, formation energy -0.091 eV/atom
Same arrangement of atoms: LiTm3, Ga3Ge, Tb3Sm, Rb3Ac

---

### Li9Ag4
Space group Fmm2 (No. 42), 104 atoms in the conventional cell
Cell: a = 13.495 Å, b = 13.546 Å, c = 9.548 Å
Li ×8; neighbours 5 Ag at 2.71–2.82 Å, 7 Li at 2.87–3.19 Å
Li ×8; neighbours 4 Ag at 2.74–2.79 Å, 7 Li at 2.76–3.19 Å
Li ×8; neighbours 4 Ag at 2.73–3.01 Å, 7 Li at 2.75–2.96 Å
Li ×16; neighbours 5 Ag at 2.70–3.11 Å, 6 Li at 2.73–3.00 Å
Li ×8; neighbours 6 Ag at 2.69–3.14 Å, 5 Li at 2.75–2.77 Å
Li ×16; neighbours 5 Ag at 2.73–3.13 Å, 6 Li at 2.73–2.88 Å
Li ×8; neighbours 9 Li at 2.75–3.00 Å, 3 Ag at 2.83–2.84 Å
Ag ×8; neighbours 9 Li at 2.70–2.87 Å, 3 Ag at 2.92 Å
Ag ×16; neighbours 11 Li at 2.70–3.14 Å, 2 Ag at 2.83–2.92 Å
Ag ×4; neighbours 10 Li at 2.69–3.11 Å, 3 Ag at 2.82–2.93 Å
Ag ×4; neighbours 12 Li at 2.73–3.04 Å, 1 Ag at 2.82 Å
Volume 218.2 Å³ per formula unit, formation energy -0.095 eV/atom

---

### Li2MgAg
Space group Immm (No. 71), 8 atoms in the conventional cell
Cell: a = 4.006 Å, b = 4.106 Å, c = 8.520 Å
Li ×4; neighbours 4 Li at 2.87 Å, 4 Ag at 2.91–2.97 Å, 4 Mg at 2.93 Å
Mg ×2; neighbours 4 Ag at 2.87 Å, 8 Li at 2.93 Å
Ag ×2; neighbours 4 Mg at 2.87 Å, 8 Li at 2.91–2.97 Å
Volume 70.1 Å³ per formula unit, formation energy -0.105 eV/atom

---

### Li2MgAg
Space group F-43m (No. 216), 16 atoms in the conventional cell
Cell: a = 6.542 Å
Li ×4; neighbours 4 Li at 2.83 Å, 4 Mg at 2.83 Å, 6 Ag at 3.27 Å
Li ×4; neighbours 4 Ag at 2.83 Å, 4 Li at 2.83 Å, 6 Mg at 3.27 Å
Mg ×4; neighbours 10 Li at 2.83–3.27 Å, 4 Ag at 2.83 Å
Ag ×4; neighbours 4 Mg at 2.83 Å, 10 Li at 2.83–3.27 Å
Volume 70.0 Å³ per formula unit, formation energy -0.126 eV/atom
Same arrangement of atoms: Li2RhIn, W2FePb, Li2CuSn, Mn2CoSn

---

## Crystal structures (±0.03 eV/atom)

LiAg2TaNbO6
Space group Amm2 (No. 38), 22 atoms in the conventional cell
Cell: a = 7.997 Å, b = 5.666 Å, c = 5.684 Å
Li ×2 at 0.0000 0.0000 0.0568; neighbours 4 O at 1.99–2.02 Å
Ta ×2 at 0.0000 0.0000 0.5485; neighbours 6 O at 1.98–2.02 Å
Nb ×2 at 0.5000 0.0000 0.5003; neighbours 6 O at 1.99–2.03 Å
Ag ×4 at 0.6946 0.0000 0.9890; neighbours 5 O at 2.53–2.66 Å
O ×4 at 0.5000 0.2437 0.2492; neighbours 2 Nb at 1.99–2.03 Å, 4 Ag at 2.53–2.55 Å
O ×4 at 0.0000 0.2538 0.2989; neighbours 2 Li at 1.99–2.02 Å, 2 Ta at 1.99–2.02 Å
O ×4 at 0.7526 0.0000 0.5282; neighbours 1 Ta at 1.98 Å, 1 Nb at 2.03 Å, 1 Ag at 2.66 Å
Volume 128.8 Å³ per formula unit, formation energy -1.979 eV/atom

---

LiAgO2
Space group P2_1/c (No. 14), 8 atoms in the conventional cell
Cell: a = 4.781 Å, b = 3.521 Å, c = 5.278 Å, β = 100.20 °
Li ×2 at 0.5000 0.0000 0.5000; neighbours 4 O at 1.98–2.06 Å
Ag ×2 at 0.0000 0.0000 0.0000; neighbours 4 O at 1.99 Å
O ×4 at 0.2461 0.6709 0.2550; neighbours 2 Li at 1.98–2.06 Å, 2 Ag at 1.99 Å
Volume 43.7 Å³ per formula unit, formation energy -0.833 eV/atom

---

LiAgO
Space group I4/mmm (No. 139), 24 atoms in the conventional cell
Cell: a = 9.153 Å, c = 3.734 Å
Li ×8 at 0.0000 0.6353 0.5000; neighbours 4 O at 1.91–2.05 Å
Ag ×8 at 0.1601 0.8399 0.0000; neighbours 2 O at 2.08 Å
O ×8 at 0.0000 0.6789 0.0000; neighbours 4 Li at 1.91–2.05 Å, 2 Ag at 2.08 Å
Volume 39.1 Å³ per formula unit, formation energy -1.140 eV/atom

---

LiAgO2
Space group P6_3/mmc (No. 194), 8 atoms in the conventional cell
Cell: a = 3.266 Å, c = 9.365 Å
Li ×2 at 0.6667 0.3333 0.7500; neighbours 6 O at 2.03 Å
Ag ×2 at 0.0000 0.0000 0.5000; neighbours 6 O at 2.46 Å
O ×4 at 0.6667 0.3333 0.1684; neighbours 1 O at 1.53 Å, 3 Li at 2.03 Å, 3 Ag at 2.46 Å
Volume 43.3 Å³ per formula unit, formation energy -0.694 eV/atom